## Crystal structure (calculated, ±0.05 eV per atom)

Hf5Pb
Space group P4/mmm (No. 123), 6 atoms in the conventional cell
Cell: a = 3.177 Å, c = 13.465 Å
Hf ×2 at 0.0000 0.0000 0.3337
Hf ×2 at 0.5000 0.5000 0.1726
Hf ×1 at 0.5000 0.5000 0.5000
Pb ×1 at 0.0000 0.0000 0.0000
Volume 135.9 Å³ per formula unit, formation energy -0.13 eV per formula unit